## Relaxed crystal structure (computed, ±0.7 kcal/mol per atom)

### TeN2S2Cl2
Space group C2/c (No. 15), 56 atoms in the conventional cell
Cell: a = 19.745 Å, b = 8.785 Å, c = 7.257 Å, β = 96.89 °
Te ×8; neighbours 1 N at 1.98 Å, 1 S at 2.44 Å, 2 Cl at 2.49–2.63 Å
S ×8; neighbours 2 N at 1.56 Å
S ×8; neighbours 1 N at 1.64 Å, 1 Te at 2.44 Å
N ×8; neighbours 1 S at 1.56 Å, 1 Te at 1.98 Å
N ×8; neighbours 2 S at 1.56–1.64 Å
Cl ×8; neighbours 1 Te at 2.63 Å
Cl ×8; neighbours 1 Te at 2.49 Å
Volume 156.2 Å³ per formula unit, formation energy 19 kcal/mol

## Relaxed crystal structures (±0.05 eV/atom)

### Mn2CdTe3
Space group P-3m1 (No. 164), 6 atoms in the conventional cell
Cell: a = 4.163 Å, c = 10.216 Å
Mn ×2 at 0.3333 0.6667 0.6638; neighbours 6 Te at 2.92 Å
Cd ×1 at 0.0000 0.0000 0.0000; neighbours 6 Te at 2.99 Å
Te ×1 at 0.0000 0.0000 0.5000; neighbours 6 Mn at 2.93 Å
Te ×2 at 0.3333 0.6667 0.1746; neighbours 3 Mn at 2.92 Å, 3 Cd at 2.99 Å
Volume 153.3 Å³ per formula unit, formation energy -0.502 eV/atom
Same arrangement of atoms: NiMn2O3, MgMn2O3, CeTh2S3, InSn2Te3

---

### Sr2FeSnO6
Space group Fm-3m (No. 225), 40 atoms in the conventional cell
Cell: a = 7.873 Å
Sr ×8 at 0.2500 0.2500 0.2500; neighbours 12 O at 2.78 Å
Fe ×4 at 0.0000 0.5000 0.5000; neighbours 6 O at 1.91 Å
Sn ×4 at 0.0000 0.5000 0.0000; neighbours 6 O at 2.02 Å
O ×24 at 0.5000 0.0000 0.7431; neighbours 1 Fe at 1.91 Å, 1 Sn at 2.02 Å, 4 Sr at 2.78 Å
Volume 122.0 Å³ per formula unit, formation energy -2.355 eV/atom
Same arrangement of atoms: Cs2LiMoF6, Cs2NaMoI6, K2BiAuF6, Rb2ScAuI6

---

### ScTaOs2
Space group Fm-3m (No. 225), 16 atoms in the conventional cell
Cell: a = 6.339 Å
Sc ×4 at 0.0000 0.5000 0.5000; neighbours 8 Os at 2.74 Å, 6 Ta at 3.17 Å
Ta ×4 at 0.0000 0.0000 0.5000; neighbours 8 Os at 2.74 Å, 6 Sc at 3.17 Å
Os ×8 at 0.7500 0.2500 0.2500; neighbours 4 Ta at 2.74 Å, 4 Sc at 2.74 Å, 6 Os at 3.17 Å
Volume 63.7 Å³ per formula unit, formation energy -0.549 eV/atom
Same arrangement of atoms: TiFe2Sb, CrCu2In, MgRh2Pb, VMn2Ga